Relaxed crystal structures (calculated, ±0.05 eV per atom)

BSbO3
Space group C2/c (No. 15), 40 atoms in the conventional cell
Cell: a = 6.938 Å, b = 6.912 Å, c = 11.667 Å, β = 99.40 °
B ×8 at 0.8939 0.7516 0.8724; neighbours 3 O at 1.36–1.39 Å
Sb ×8 at 0.6724 0.3327 0.1392; neighbours 3 O at 1.96–2.02 Å
O ×8 at 0.9086 0.7624 0.5816; neighbours 1 B at 1.39 Å, 1 Sb at 1.98 Å
O ×8 at 0.8216 0.6072 0.7983; neighbours 1 B at 1.36 Å, 1 Sb at 2.02 Å
O ×8 at 0.7232 0.6017 0.0995; neighbours 1 B at 1.37 Å, 1 Sb at 1.96 Å
Volume 69.0 Å³ per formula unit, formation energy -9.99 eV per formula unit

---

Na5In3TaSiP5O24
Space group P1 (No. 1), 117 atoms in the conventional cell
Cell: a = 8.891 Å, b = 8.902 Å, c = 22.025 Å, α = 89.82 °, β = 89.68 °, γ = 60.08 °
Na: neighbours 5 to 8 O at 2.23–3.04 Å
Ta: neighbours 6 O at 1.87–2.05 Å
In: neighbours 6 O at 2.04–2.26 Å
Si: neighbours 4 O at 1.59–1.68 Å
P: neighbours 4 O at 1.49–1.58 Å
O: neighbours 0 to 1 P at 1.49–1.58 Å, 0 to 1 In at 2.04–2.26 Å, 0 to 3 Na at 2.23–3.04 Å, 0 to 1 Si at 1.59–1.68 Å, 0 to 1 Ta at 1.87–2.05 Å
Volume 503.6 Å³ per formula unit, formation energy -99.27 eV per formula unit

---

SrSn
Space group Cmcm (No. 63), 8 atoms in the conventional cell
Cell: a = 5.040 Å, b = 11.951 Å, c = 4.478 Å
Sr ×4 at 0.0000 0.3645 0.2500; neighbours 7 Sn at 3.41–3.60 Å, 8 Sr at 3.94–4.48 Å
Sn ×4 at 0.0000 0.0795 0.2500; neighbours 2 Sn at 2.94 Å, 7 Sr at 3.41–3.60 Å
Volume 67.4 Å³ per formula unit, formation energy -1.55 eV per formula unit